# Polymorphs of EuO3 (calculated, machine-learned potential, ±3 kJ/mol)

a) P2_1, 51.0 Å³ per formula unit, relative energy 5.0 kJ/mol
   Eu: 9 O at 2.31–3.30 Å
   O: 1 O at 1.33 Å, 3 Eu at 2.45–3.30 Å
   O: 1 O at 1.33 Å, 2 Eu at 2.45–2.60 Å
   O: 4 Eu at 2.31–2.37 Å

b) C2/m, 51.8 Å³ per formula unit, relative energy 0.0 kJ/mol
   Eu: 10 O at 2.25–2.75 Å
   O: 1 O at 1.35 Å, 3 Eu at 2.52–2.75 Å
   O: 4 Eu at 2.25–2.41 Å

c) P-1, 61.9 Å³ per formula unit, relative energy 11.7 kJ/mol
   Eu: 9 O at 2.32–2.50 Å
   O: 1 O at 1.51 Å, 3 Eu at 2.36–2.47 Å
   O: 1 O at 1.51 Å, 3 Eu at 2.34–2.48 Å
   O: 1 O at 1.51 Å, 3 Eu at 2.32–2.50 Å


# Lowest-energy products of mixtures of solids, 0 K

3 EuO + 2 Gd -> 3 Eu + Gd2O3   -0.52 ± 0.16 eV
Y2S3 + CaS -> CaY2S4   -0.01 ± 0.16 eV
Y2Te3 + Ga2Te3: no products of lower energy found


2 EuO + 2 PuO2 → Eu2O3 + Pu2O3   -14 ± 4 kcal/mol
2 TlCl + TcCl4 → TcCl3 + Tl2Cl3   -1 ± 1.5 kcal/mol
CsF + PbF4: no products of lower energy found
V2O5 + Bi2O3 → 2 BiVO4   -28 ± 5 kcal/mol
3 US3 + 2 W → U3S5 + 2 WS2   -84 ± 30 kcal/mol
2 Ga2Te3 + 6 Cu → Cu3Ga + 3 CuGaTe2   -27 ± 14 kcal/mol
5 PdTe2 + 5 Ti → 2 PdTe + TiPd3 + 4 TiTe2   -193 ± 18 kcal/mol
3 NiBr2 + 2 Dy → 3 Ni + 2 DyBr3   -229 ± 5 kcal/mol


Eu2O3 + 2 Tb -> 2 Eu + Tb2O3   -193 ± 13 kJ/mol
MoS2 + 2 Ca -> Mo + 2 CaS   -673 ± 16 kJ/mol
NaF + HgF2: no products of lower energy found
PbF2 + Pt: no products of lower energy found
SrF2 + Na: no products of lower energy found
HgS + Gd2S3: no products of lower energy found
As2S3 + CdS: no products of lower energy found
2 PuTe2 + Mn -> MnTe + Pu2Te3   -70 ± 30 kJ/mol
Y2Te3 + Cs2Te: no products of lower energy found
BI3 + Pm -> B + PmI3   -561 ± 10 kJ/mol